# Crystal structures (computed, from a machine-learned potential, ±0.05 eV/atom)

K2CuH12S2O14
Space group P2_1/c (No. 14), 62 atoms in the conventional cell
Cell: a = 6.103 Å, b = 11.952 Å, c = 9.000 Å, β = 104.19 °
K ×4; neighbours 8 O at 2.74–3.09 Å
Cu ×2; neighbours 6 O at 1.94–2.31 Å
H ×4; neighbours 1 O at 0.98 Å
H ×4; neighbours 1 O at 0.98 Å
H ×4; neighbours 1 O at 0.97 Å
H ×4; neighbours 1 O at 0.98 Å
H ×4; neighbours 1 O at 0.98 Å
H ×4; neighbours 1 O at 0.98 Å
S ×4; neighbours 4 O at 1.47–1.48 Å
O ×4; neighbours 1 S at 1.48 Å, 1 K at 2.81 Å
O ×4; neighbours 1 S at 1.47 Å, 2 K at 2.84–3.09 Å
O ×4; neighbours 2 H at 0.98 Å, 1 Cu at 1.94 Å
O ×4; neighbours 1 S at 1.48 Å, 2 K at 2.85–2.92 Å
O ×4; neighbours 1 S at 1.48 Å, 1 K at 2.74 Å
O ×4; neighbours 2 H at 0.98 Å, 1 Cu at 2.02 Å, 1 K at 3.04 Å
O ×4; neighbours 2 H at 0.97 Å, 1 Cu at 2.31 Å, 1 K at 2.82 Å
Volume 318.2 Å³ per formula unit, formation energy -1.414 eV/atom

---

K2CuH12Se2O14
Space group P2_1/c (No. 14), 62 atoms in the conventional cell
Cell: a = 6.281 Å, b = 12.173 Å, c = 9.078 Å, β = 102.85 °
K ×4; neighbours 8 O at 2.72–3.54 Å
Cu ×2; neighbours 6 O at 1.94–2.31 Å
H ×4; neighbours 1 O at 0.98 Å
H ×4; neighbours 1 O at 0.99 Å
H ×4; neighbours 1 O at 0.98 Å
H ×4; neighbours 1 O at 0.98 Å
H ×4; neighbours 1 O at 0.97 Å
H ×4; neighbours 1 O at 0.97 Å
Se ×4; neighbours 4 O at 1.63 Å
O ×4; neighbours 2 H at 0.98 Å, 1 Cu at 1.94 Å
O ×4; neighbours 2 H at 0.97 Å, 1 Cu at 2.31 Å, 1 K at 2.85 Å
O ×4; neighbours 1 Se at 1.64 Å, 2 K at 2.77–2.95 Å
O ×4; neighbours 1 Se at 1.63 Å, 2 K at 2.91–3.54 Å
O ×4; neighbours 2 H at 0.98 Å, 1 Cu at 2.03 Å, 1 K at 2.97 Å
O ×4; neighbours 1 Se at 1.64 Å, 1 K at 2.77 Å
O ×4; neighbours 1 Se at 1.64 Å, 1 K at 2.72 Å
Volume 338.3 Å³ per formula unit, formation energy -1.202 eV/atom

---

KCu2H2Se2O10
Space group P-1 (No. 2), 17 atoms in the conventional cell
Cell: a = 6.444 Å, b = 6.851 Å, c = 7.630 Å, α = 63.79 °, β = 89.79 °, γ = 64.33 °
K ×1; neighbours 8 O at 2.63–3.38 Å
Cu ×1; neighbours 4 O at 1.90 Å
Cu ×1; neighbours 4 O at 1.80–1.82 Å
H ×2; neighbours 1 O at 0.97 Å
Se ×2; neighbours 5 O at 1.60–1.96 Å
O ×2; neighbours 1 Se at 1.60 Å, 1 K at 2.63 Å
O ×2; neighbours 1 H at 0.97 Å, 1 Se at 1.76 Å
O ×2; neighbours 1 Se at 1.74 Å, 1 Cu at 1.82 Å, 1 K at 2.86 Å
O ×2; neighbours 1 Se at 1.68 Å, 1 Cu at 1.91 Å, 1 K at 2.69 Å
O ×2; neighbours 2 Cu at 1.80–1.90 Å, 1 Se at 1.96 Å, 1 K at 3.38 Å
Volume 264.9 Å³ per formula unit, formation energy -0.873 eV/atom